Polymorphs of KTiO3 (calculated, ±7 meV/atom)

1) Ama2, 68.3 Å³ per formula unit, relative energy 0 meV/atom; a = 9.643 Å, b = 9.914 Å, c = 5.717 Å
   K (0.500, 0.500, 0.494): 12 O at 2.83–3.14 Å
   K (0.750, 0.666, 0.002): 12 O at 2.65–3.11 Å
   Ti (0.593, 0.834, 0.486): 6 O at 1.81–2.06 Å
   O (0.488, 0.752, 0.740): 2 Ti at 1.81–1.95 Å, 4 K at 2.79–3.06 Å
   O (0.500, 0.000, 0.498): 2 Ti at 1.88 Å, 4 K at 2.83–2.92 Å
   O (0.750, 0.920, 0.314): 2 Ti at 2.00 Å, 4 K at 2.66–3.13 Å
   O (0.750, 0.701, 0.542): 2 Ti at 2.03 Å, 4 K at 2.65–3.14 Å
   O (0.750, 0.901, 0.699): 2 Ti at 2.06 Å, 4 K at 2.86–3.10 Å
2) P4mm, 73.9 Å³ per formula unit, relative energy 46 meV/atom; a = 3.673 Å, c = 5.480 Å
   K (0.000, 0.000, 0.002): 8 O at 2.78–2.83 Å
   Ti (0.500, 0.500, 0.493): 5 O at 1.70–1.94 Å
   O (0.000, 0.500, 0.610): 2 Ti at 1.94 Å, 2 K at 2.83 Å
   O (0.500, 0.500, 0.183): 1 Ti at 1.70 Å, 4 K at 2.78 Å

---

Polymorphs of KTl

A) P6_3/mmc, 72.2 Å³ per formula unit, energy above the lowest 39 meV/atom; a = 5.266 Å, c = 12.018 Å
   K (0.667, 0.333, 0.912): 7 Tl at 3.61–4.06 Å, 4 K at 3.70–3.90 Å
   Tl (0.000, 0.000, 0.750): 3 Tl at 3.04 Å, 6 K at 3.61 Å
   Tl (0.667, 0.333, 0.250): 3 Tl at 3.04 Å, 8 K at 3.61–4.06 Å

B) Cmce, 74.9 Å³ per formula unit, energy above the lowest 0 meV/atom; a = 15.260 Å, b = 14.940 Å, c = 7.884 Å
   K (0.750, 0.722, 0.750): 4 Tl at 3.58–3.68 Å, 10 K at 4.01–4.72 Å
   K (0.179, 0.500, 0.000): 6 Tl at 3.57–3.88 Å, 8 K at 4.01–4.72 Å
   K (0.500, 0.199, 0.071): 7 Tl at 3.56–4.05 Å, 8 K at 4.08–4.59 Å
   Tl (0.500, 0.541, 0.781): 4 Tl at 3.03–3.05 Å, 5 K at 3.57–4.05 Å
   Tl (0.386, 0.607, 0.069): 4 Tl at 3.03–3.49 Å, 6 K at 3.56–3.88 Å

---

Polymorphs of KTmMo2O8 (±8 kJ/mol)

A) Pbcn, 179.0 Å³ per formula unit, energy above the lowest 7.5 kJ/mol; a = 5.032 Å, b = 18.153 Å, c = 7.838 Å
   K (0.000, 0.227, 0.250): 8 O at 2.67–3.42 Å
   Tm (0.000, 0.995, 0.250): 8 O at 2.25–2.46 Å
   Mo (0.022, 0.601, 0.014): 6 O at 1.72–2.68 Å
   O (0.109, 0.688, 0.481): 1 Mo at 1.72 Å, 2 K at 2.67–2.77 Å
   O (0.267, 0.901, 0.335): 1 Mo at 1.76 Å, 1 Tm at 2.28 Å, 1 K at 3.42 Å
   O (0.249, 0.967, 0.005): 2 Mo at 1.85–2.68 Å, 2 Tm at 2.35–2.46 Å
   O (0.243, 0.594, 0.192): 2 Mo at 1.79–2.67 Å, 1 Tm at 2.25 Å, 1 K at 2.78 Å
B) C2/c, 153.3 Å³ per formula unit, energy above the lowest 0.0 kJ/mol; a = 10.515 Å, b = 10.144 Å, c = 7.624 Å, β = 131.1 °
   K (0.000, 0.195, 0.250): 12 O at 2.71–3.20 Å
   Tm (0.000, 0.769, 0.250): 8 O at 2.22–2.58 Å
   Mo (0.803, 0.497, 0.258): 6 O at 1.74–2.44 Å
   O (0.809, 0.416, 0.061): 2 Mo at 1.74–2.44 Å, 2 K at 2.71 Å
   O (0.271, 0.659, 0.377): 1 Mo at 1.82 Å, 2 Tm at 2.33–2.58 Å, 1 K at 3.16 Å
   O (0.025, 0.609, 0.470): 2 Mo at 1.95–2.09 Å, 1 Tm at 2.22 Å, 1 K at 3.05 Å
   O (0.624, 0.424, 0.192): 1 Mo at 1.77 Å, 1 Tm at 2.26 Å, 2 K at 2.95–3.20 Å

---

Polymorphs of KU2P3O12 (±3 kcal/mol)

a) Cc, 229.2 Å³ per formula unit, relative energy 0.0 kcal/mol; a = 17.387 Å, b = 6.748 Å, c = 7.986 Å, β = 101.9 °
   K: 10 O at 2.73–3.50 Å
   U: 9 O at 2.28–2.60 Å
   P: 4 O at 1.51–1.56 Å
   O: 1 P at 1.51–1.56 Å, 1 to 2 U at 2.28–2.60 Å, 0 to 2 K at 2.73–3.50 Å

b) R-3c, 300.2 Å³ per formula unit, relative energy 17.4 kcal/mol; a = 9.144 Å, c = 24.877 Å
   K: 6 O at 2.84 Å
   U: 6 O at 2.22–2.26 Å
   P: 4 O at 1.53 Å
   O: 1 P at 1.53 Å, 1 U at 2.22–2.26 Å, 0 to 1 K at 2.84 Å

---

Polymorphs of KUN3O11 (±2 kcal/mol)

1) Pbca, 221.1 Å³ per formula unit, relative energy 0.0 kcal/mol; a = 9.287 Å, b = 12.116 Å, c = 15.719 Å
   K: 14 O at 2.79–3.49 Å
   U: 8 O at 1.77–2.49 Å
   N: 3 O at 1.21–1.28 Å
   O: 0 to 1 U at 1.77–2.49 Å, 1 to 2 K at 2.79–3.49 Å, 0 to 1 N at 1.21–1.28 Å

2) C2/c, 221.5 Å³ per formula unit, relative energy 0.6 kcal/mol; a = 13.330 Å, b = 9.543 Å, c = 7.796 Å, β = 116.7 °
   K: 14 O at 2.79–3.48 Å
   U: 8 O at 1.77–2.49 Å
   N: 3 O at 1.21–1.28 Å
   O: 0 to 1 N at 1.21–1.28 Å, 1 to 2 K at 2.79–3.48 Å, 0 to 1 U at 1.77–2.49 Å

---

Polymorphs of KUP3O11 (±7 meV/atom)

1) P2_1/c, 233.7 Å³ per formula unit, relative energy 0 meV/atom; a = 14.725 Å, b = 8.569 Å, c = 19.832 Å, β = 131.7 °
   K: 7 to 8 O at 2.70–3.14 Å
   U: 7 O at 1.77–2.43 Å
   P: 4 O at 1.47–1.61 Å
   O: 0 to 2 P at 1.47–1.61 Å, 0 to 1 U at 1.77–2.43 Å, 0 to 2 K at 2.70–3.14 Å
2) P2_1/m, 233.2 Å³ per formula unit, relative energy 2 meV/atom; a = 8.434 Å, b = 15.065 Å, c = 14.689 Å, β = 91.7 °
   K: 8 to 10 O at 2.55–3.49 Å
   U: 7 O at 1.78–2.40 Å
   P: 4 O at 1.46–1.62 Å
   O: 0 to 2 P at 1.46–1.62 Å, 0 to 2 K at 2.55–3.49 Å, 0 to 1 U at 1.78–2.40 Å